Crystal structures (calculated, machine-learned potential, ±0.7 kcal/mol per atom)

### Na6Ti4Si5SO24
Space group P1 (No. 1), 120 atoms in the conventional cell
Cell: a = 8.795 Å, b = 8.797 Å, c = 21.538 Å, α = 90.22 °, β = 90.01 °, γ = 119.97 °
Na: neighbours 6 to 8 O at 2.28–3.05 Å
Ti: neighbours 6 O at 1.79–2.31 Å
Si: neighbours 4 O at 1.60–1.65 Å
S: neighbours 4 O at 1.45–1.50 Å
O: neighbours 0 to 1 Si at 1.60–1.65 Å, 1 Ti at 1.79–2.31 Å, 0 to 3 Na at 2.28–3.05 Å, 0 to 1 S at 1.45–1.50 Å
Volume 481.2 Å³ per formula unit, formation energy -2609 kcal/mol

### Na2Ti8Si5S7O48
Space group P1 (No. 1), 210 atoms in the conventional cell
Cell: a = 8.544 Å, b = 14.804 Å, c = 21.787 Å, α = 90.04 °, β = 90.01 °, γ = 90.04 °
Na: neighbours 6 O at 2.29–2.68 Å
Ti: neighbours 6 O at 1.72–2.21 Å
Si: neighbours 4 O at 1.56–1.68 Å
S: neighbours 4 O at 1.43–1.50 Å
O: neighbours 0 to 1 Si at 1.56–1.68 Å, 1 Ti at 1.72–2.21 Å, 0 to 1 S at 1.43–1.50 Å, 0 to 1 Na at 2.29–2.68 Å
Volume 918.6 Å³ per formula unit, formation energy -4002 kcal/mol


Crystal structure (±0.03 eV/atom)

NaYTiSiS2O12
Space group Cc (No. 9), 216 atoms in the conventional cell
Cell: a = 15.340 Å, b = 8.753 Å, c = 22.972 Å, β = 91.04 °
Na ×4 at 0.0277 0.8213 0.4880; neighbours 6 O at 2.28–2.77 Å
Na ×4 at 0.1955 0.3405 0.8217; neighbours 6 O at 2.27–2.91 Å
Na ×4 at 0.3985 0.1264 0.1562; neighbours 6 O at 2.31–2.89 Å
Y ×4 at 0.4974 0.4929 0.6387; neighbours 6 O at 2.12–2.28 Å
Y ×4 at 0.1590 0.5101 0.9722; neighbours 6 O at 2.07–2.27 Å
Y ×4 at 0.3344 0.9971 0.3074; neighbours 6 O at 2.12–2.27 Å
Ti ×4 at 0.0090 0.9905 0.3520; neighbours 6 O at 1.79–2.12 Å
Ti ×4 at 0.1532 0.4890 0.6857; neighbours 6 O at 1.77–2.15 Å
Ti ×4 at 0.3287 0.0077 0.0195; neighbours 6 O at 1.81–2.07 Å
Si ×4 at 0.0120 0.7182 0.2502; neighbours 4 O at 1.57–1.67 Å
Si ×4 at 0.0115 0.6108 0.5818; neighbours 4 O at 1.58–1.69 Å
Si ×4 at 0.1842 0.1223 0.9153; neighbours 4 O at 1.57–1.67 Å
S ×4 at 0.3520 0.6078 0.2489; neighbours 4 O at 1.45–1.47 Å
S ×4 at 0.1331 0.1722 0.2528; neighbours 4 O at 1.45–1.49 Å
S ×4 at 0.1836 0.2067 0.5859; neighbours 4 O at 1.44–1.48 Å
S ×4 at 0.2909 0.6578 0.5847; neighbours 4 O at 1.44–1.49 Å
S ×4 at 0.3497 0.7215 0.9201; neighbours 4 O at 1.44–1.50 Å
S ×4 at 0.4601 0.1767 0.9189; neighbours 4 O at 1.46–1.49 Å
O ×4 at 0.0320 0.8255 0.3091; neighbours 1 Si at 1.67 Å, 1 Ti at 1.79 Å, 1 Na at 2.91 Å
O ×4 at 0.4010 0.5270 0.2950; neighbours 1 S at 1.47 Å, 1 Ti at 2.12 Å
O ×4 at 0.0798 0.1409 0.3049; neighbours 1 S at 1.49 Å, 1 Ti at 2.03 Å
O ×4 at 0.4903 0.6857 0.6940; neighbours 1 Si at 1.57 Å, 1 Y at 2.12 Å, 1 Na at 2.32 Å
O ×4 at 0.0957 0.9026 0.7020; neighbours 1 S at 1.45 Å, 1 Y at 2.22 Å
O ×4 at 0.4016 0.3762 0.6961; neighbours 1 S at 1.45 Å, 1 Y at 2.24 Å
O ×4 at 0.1966 0.3079 0.6371; neighbours 1 S at 1.48 Å, 1 Ti at 2.06 Å
O ×4 at 0.0612 0.5336 0.6411; neighbours 1 Si at 1.69 Å, 1 Ti at 1.77 Å, 1 Na at 2.89 Å
O ×4 at 0.2347 0.6280 0.6345; neighbours 1 S at 1.47 Å, 1 Ti at 2.12 Å
O ×4 at 0.1568 0.7070 0.0351; neighbours 1 S at 1.44 Å, 1 Y at 2.25 Å
O ×4 at 0.2653 0.4275 0.0335; neighbours 1 S at 1.44 Å, 1 Y at 2.25 Å
O ×4 at 0.0708 0.4074 0.0268; neighbours 1 Si at 1.58 Å, 1 Y at 2.07 Å, 1 Na at 2.28 Å
O ×4 at 0.3690 0.8237 0.9709; neighbours 1 S at 1.50 Å, 1 Ti at 2.06 Å, 1 Na at 2.77 Å
O ×4 at 0.2360 0.0445 0.9716; neighbours 1 Si at 1.65 Å, 1 Ti at 1.81 Å
O ×4 at 0.4048 0.1522 0.9705; neighbours 1 S at 1.49 Å, 1 Ti at 2.07 Å
O ×4 at 0.3235 0.1930 0.3690; neighbours 1 S at 1.44 Å, 1 Y at 2.23 Å
O ×4 at 0.4367 0.9337 0.3738; neighbours 1 S at 1.46 Å, 1 Y at 2.24 Å
O ×4 at 0.2360 0.8911 0.3574; neighbours 1 Si at 1.57 Å, 1 Y at 2.12 Å, 1 Na at 2.27 Å
O ×4 at 0.4320 0.3610 0.4098; neighbours 1 S at 1.48 Å, 1 Ti at 2.12 Å, 1 Na at 2.33 Å
O ×4 at 0.4456 0.6666 0.3976; neighbours 1 S at 1.47 Å, 1 Ti at 2.11 Å
O ×4 at 0.0904 0.9746 0.4084; neighbours 1 Si at 1.67 Å, 1 Ti at 1.79 Å, 1 Na at 2.48 Å
O ×4 at 0.1190 0.0891 0.5976; neighbours 1 S at 1.46 Å, 1 Y at 2.27 Å
O ×4 at 0.4915 0.2882 0.5886; neighbours 1 Si at 1.59 Å, 1 Y at 2.13 Å, 1 Na at 2.40 Å
O ×4 at 0.3819 0.6233 0.5998; neighbours 1 S at 1.46 Å, 1 Y at 2.28 Å, 1 Na at 2.56 Å
O ×4 at 0.1079 0.3659 0.7400; neighbours 1 Si at 1.67 Å, 1 Ti at 1.80 Å, 1 Na at 2.30 Å
O ×4 at 0.1329 0.6610 0.7443; neighbours 1 S at 1.47 Å, 1 Ti at 2.05 Å
O ×4 at 0.2706 0.4777 0.7380; neighbours 1 S at 1.47 Å, 1 Ti at 2.15 Å, 1 Na at 2.56 Å
O ×4 at 0.2814 0.6136 0.9341; neighbours 1 S at 1.45 Å, 1 Y at 2.27 Å
O ×4 at 0.1572 0.2970 0.9254; neighbours 1 Si at 1.60 Å, 1 Y at 2.15 Å, 2 Na at 2.49–2.68 Å
O ×4 at 0.0522 0.6571 0.9341; neighbours 1 S at 1.46 Å, 1 Y at 2.25 Å
O ×4 at 0.2690 0.8671 0.0752; neighbours 1 S at 1.48 Å, 1 Ti at 2.01 Å
O ×4 at 0.2861 0.1749 0.0738; neighbours 1 S at 1.49 Å, 1 Ti at 2.04 Å, 1 Na at 2.57 Å
O ×4 at 0.4225 0.9898 0.0723; neighbours 1 Si at 1.64 Å, 1 Ti at 1.87 Å, 1 Na at 2.31 Å
O ×4 at 0.4376 0.0939 0.2579; neighbours 1 Si at 1.59 Å, 1 Y at 2.14 Å, 1 Na at 2.42 Å
O ×4 at 0.3280 0.7608 0.2694; neighbours 1 S at 1.47 Å, 1 Y at 2.25 Å, 1 Na at 2.54 Å
O ×4 at 0.2226 0.1199 0.2616; neighbours 1 S at 1.46 Å, 1 Y at 2.27 Å
Volume 257.0 Å³ per formula unit, formation energy -2.525 eV/atom